# Lowest-energy products of mixtures of solids, 0 K (calculated, machine-learned potential)

3 Tl2O + 2 Er = 6 Tl + Er2O3   −337 ± 5 kcal/mol
HfO2 + NiO: no products of lower energy found
PmI3 + HoI3: no products of lower energy found
Yb2Se3 + Np2Se5: no products of lower energy found
3 CoS + 2 La = 3 Co + La2S3   −228 ± 6 kcal/mol
Gd2Te3 + Lu2Te3: no products of lower energy found


Yb2O3 + K2O = 2 KYbO2
Formation energies (eV): Yb2O3 −18.51; K2O −3.63; KYbO2 −11.78.
ΔE = 2×(−11.78) − 1×(−18.51) − 1×(−3.63) = −1.42 ± 0.13 eV

TlF3 + Nd = Tl + NdF3
Formation energies (eV): TlF3 −7.61; Nd 0.00; Tl 0.00; NdF3 −17.61.
ΔE = 1×(0.00) + 1×(−17.61) − 1×(−7.61) − 1×(0.00) = −10.00 ± 0.1 eV

MnF2 + CoF3 = CoF2 + MnF3
Formation energies (eV): MnF2 −8.97; CoF3 −8.16; CoF2 −6.98; MnF3 −10.84.
ΔE = 1×(−6.98) + 1×(−10.84) − 1×(−8.97) − 1×(−8.16) = −0.69 ± 0.05 eV

PCl3 + GeCl4: no products of lower energy found

5 SbBr3 + 3 Ta = 5 Sb + 3 TaBr5
Formation energies (eV): SbBr3 −2.603; Ta 0.000; Sb 0.000; TaBr5 −6.012.
ΔE = 5×(0.000) + 3×(−6.012) − 5×(−2.603) − 3×(0.000) ≈ −5.02 ± 0.5 eV

As2O3 + 2 Tm = 2 As + Tm2O3
Formation energies (eV): As2O3 −6.90; Tm 0.00; As 0.00; Tm2O3 −19.70.
ΔE = 2×(0.00) + 1×(−19.70) − 1×(−6.90) − 2×(0.00) = −12.80 ± 0.14 eV

CdBr2 + LaBr3: no products of lower energy found

Sb2O3 + CeO2: no products of lower energy found